Crystal structure (calculated, from a machine-learned potential, ±0.03 eV/atom)

Ba5Gd8Mn4O21
Space group I4/m (No. 87), 76 atoms in the conventional cell
Cell: a = 13.949 Å, c = 5.773 Å
Ba ×8; neighbours 10 O at 2.64–3.26 Å
Ba ×2; neighbours 10 O at 2.89–2.95 Å
Gd ×8; neighbours 7 O at 2.29–2.55 Å
Gd ×8; neighbours 7 O at 2.32–2.44 Å
Mn ×8; neighbours 5 O at 2.03–2.15 Å
O ×16; neighbours 1 Mn at 2.08 Å, 3 Gd at 2.29–2.36 Å, 2 Ba at 3.23–3.26 Å
O ×16; neighbours 1 Mn at 2.15 Å, 3 Gd at 2.32–2.44 Å, 2 Ba at 2.95 Å
O ×8; neighbours 1 Mn at 2.03 Å, 1 Gd at 2.55 Å, 4 Ba at 2.64–2.89 Å
O ×2; neighbours 4 Gd at 2.34 Å, 2 Ba at 2.89 Å
Volume 561.6 Å³ per formula unit, formation energy -3.237 eV/atom
Same arrangement of atoms: Ba5Ni4Er8O21, Ba5Zn4Er8O21, Ba5Zn4Tm8O21, Ba5Y8Mn4O21


Crystal structures (±0.7 kcal/mol per atom)

### Ba2GdMoO6
Space group P-1 (No. 2), 10 atoms in the conventional cell
Cell: a = 5.931 Å, b = 5.932 Å, c = 5.946 Å, α = 60.11 °, β = 60.19 °, γ = 89.98 °
Ba ×2 at 0.2506 0.7502 0.5000; neighbours 12 O at 2.81–3.16 Å
Gd ×1 at 0.0000 0.0000 0.0000; neighbours 6 O at 2.25 Å
Mo ×1 at 0.5000 0.5000 0.0000; neighbours 6 O at 1.96 Å
O ×2 at 0.2709 0.2594 0.4673; neighbours 1 Mo at 1.97 Å, 1 Gd at 2.25 Å, 4 Ba at 2.93–3.01 Å
O ×2 at 0.7061 0.7559 0.0031; neighbours 1 Mo at 1.96 Å, 1 Gd at 2.25 Å, 4 Ba at 2.83–3.14 Å
O ×2 at 0.2372 0.7022 0.0108; neighbours 1 Mo at 1.96 Å, 1 Gd at 2.25 Å, 4 Ba at 2.81–3.16 Å
Volume 148.6 Å³ per formula unit, formation energy -702 kcal/mol

### NaBa3Gd3Si6O20
Space group Ama2 (No. 40), 132 atoms in the conventional cell
Cell: a = 14.691 Å, b = 23.812 Å, c = 5.516 Å
Ba ×4 at 0.7500 0.4180 0.5702; neighbours 8 O at 2.63–3.54 Å
Ba ×8 at 0.3864 0.2435 0.0718; neighbours 9 O at 2.61–3.29 Å
Na ×4 at 0.2500 0.3879 0.1417; neighbours 6 O at 2.35–2.80 Å
Gd ×8 at 0.5316 0.3898 0.9964; neighbours 7 O at 2.26–2.53 Å
Gd ×4 at 0.5000 0.0000 0.9936; neighbours 8 O at 2.28–2.62 Å
Si ×4 at 0.7500 0.3196 0.0389; neighbours 4 O at 1.60–1.68 Å
Si ×8 at 0.4432 0.3493 0.5358; neighbours 4 O at 1.61–1.65 Å
Si ×8 at 0.3602 0.0002 0.5597; neighbours 4 O at 1.61–1.66 Å
Si ×4 at 0.2500 0.3110 0.5916; neighbours 4 O at 1.58–1.65 Å
O ×8 at 0.4667 0.4118 0.6256; neighbours 1 Si at 1.61 Å, 2 Gd at 2.28–2.32 Å
O ×8 at 0.4683 0.3111 0.7695; neighbours 1 Si at 1.62 Å, 1 Gd at 2.44 Å, 2 Ba at 2.61–2.73 Å
O ×4 at 0.2500 0.4854 0.0580; neighbours 2 Si at 1.66 Å, 1 Na at 2.37 Å, 1 Ba at 3.54 Å
O ×8 at 0.3351 0.3430 0.4612; neighbours 2 Si at 1.63–1.65 Å, 1 Na at 2.41 Å, 1 Ba at 3.29 Å
O ×4 at 0.7500 0.2512 0.9607; neighbours 2 Si at 1.65–1.68 Å, 2 Ba at 2.94 Å
O ×8 at 0.3912 0.0264 0.3025; neighbours 1 Si at 1.62 Å, 2 Gd at 2.42–2.53 Å, 1 Ba at 2.78 Å
O ×8 at 0.4994 0.3279 0.3023; neighbours 1 Si at 1.61 Å, 1 Gd at 2.29 Å, 2 Ba at 2.81–2.90 Å
O ×8 at 0.6620 0.3450 0.8994; neighbours 1 Si at 1.62 Å, 1 Gd at 2.26 Å, 2 Ba at 2.83–2.87 Å
O ×8 at 0.6171 0.4512 0.2606; neighbours 1 Si at 1.64 Å, 2 Gd at 2.42–2.44 Å, 1 Ba at 2.71 Å
O ×4 at 0.7500 0.3225 0.3289; neighbours 1 Si at 1.60 Å, 3 Ba at 2.63–2.88 Å
O ×8 at 0.4157 0.4457 0.1473; neighbours 1 Si at 1.61 Å, 2 Gd at 2.32–2.62 Å, 1 Na at 2.80 Å
O ×4 at 0.2500 0.3102 0.8778; neighbours 1 Si at 1.58 Å, 1 Na at 2.35 Å, 2 Ba at 2.77 Å
Volume 482.4 Å³ per formula unit, formation energy -2623 kcal/mol

### Ba2GdNbO6
Space group Fm-3m (No. 225), 40 atoms in the conventional cell
Cell: a = 8.473 Å
Ba ×8 at 0.7500 0.2500 0.2500; neighbours 12 O at 3.00 Å
Gd ×4 at 0.0000 0.0000 0.5000; neighbours 6 O at 2.25 Å
Nb ×4 at 0.0000 0.5000 0.5000; neighbours 6 O at 1.99 Å
O ×24 at 0.5000 0.2657 0.0000; neighbours 1 Nb at 1.99 Å, 1 Gd at 2.25 Å, 4 Ba at 3.00 Å
Volume 152.1 Å³ per formula unit, formation energy -783 kcal/mol
Same arrangement of atoms: Ba2TbCeO6, Cs2NaMoBr6, Ca2FeWO6, CaY2TiO6

### Ba2GdNbO6
Space group I4/m (No. 87), 20 atoms in the conventional cell
Cell: a = 5.958 Å, c = 8.519 Å
Ba ×4 at 0.0000 0.5000 0.7500; neighbours 12 O at 2.80–3.22 Å
Gd ×2 at 0.5000 0.5000 0.5000; neighbours 6 O at 2.27 Å
Nb ×2 at 0.5000 0.5000 0.0000; neighbours 6 O at 1.99 Å
O ×8 at 0.1979 0.2692 0.5000; neighbours 1 Nb at 1.99 Å, 1 Gd at 2.27 Å, 4 Ba at 2.80–3.22 Å
O ×4 at 0.0000 0.0000 0.7341; neighbours 1 Nb at 1.99 Å, 1 Gd at 2.27 Å, 4 Ba at 2.98 Å
Volume 151.2 Å³ per formula unit, formation energy -784 kcal/mol
Same arrangement of atoms: Sr2FeWO6, Sr2NiWO6, LiSr2ReO6, Sr2GdRuO6

### BaGdSnNbO6
Space group F-43m (No. 216), 40 atoms in the conventional cell
Cell: a = 8.420 Å
Ba ×4 at 0.5000 0.0000 0.0000; neighbours 12 O at 2.98 Å
Gd ×4 at 0.2500 0.7500 0.2500; neighbours 6 O at 2.23 Å
Nb ×4 at 0.2500 0.2500 0.2500; neighbours 6 O at 1.98 Å
Sn ×4 at 0.0000 0.0000 0.0000
O ×24 at 0.4846 0.2500 0.2500; neighbours 1 Nb at 1.98 Å, 1 Gd at 2.23 Å, 2 Ba at 2.98 Å
Volume 149.2 Å³ per formula unit, formation energy -649 kcal/mol

### BaGdSnNbO6
Space group Cc (No. 9), 40 atoms in the conventional cell
Cell: a = 8.502 Å, b = 8.498 Å, c = 8.545 Å, β = 90.65 °
Ba ×4 at 0.9997 0.4985 0.7577; neighbours 12 O at 2.76–3.33 Å
Gd ×4 at 0.2539 0.2590 0.0032; neighbours 6 O at 2.22–2.36 Å
Nb ×4 at 0.7594 0.2436 0.0115; neighbours 6 O at 1.87–2.18 Å
Sn ×4 at 0.5586 0.4528 0.8031; neighbours 3 O at 2.15–2.18 Å
O ×4 at 0.0126 0.7605 0.9651; neighbours 1 Nb at 2.14 Å, 1 Sn at 2.18 Å, 1 Gd at 2.23 Å, 2 Ba at 2.85–3.33 Å
O ×4 at 0.7362 0.5069 0.4801; neighbours 1 Nb at 2.15 Å, 1 Sn at 2.15 Å, 1 Gd at 2.27 Å, 2 Ba at 2.95–3.25 Å
O ×4 at 0.9786 0.2767 0.0026; neighbours 1 Nb at 1.89 Å, 1 Gd at 2.35 Å, 2 Ba at 2.82–2.90 Å
O ×4 at 0.2276 0.4750 0.4889; neighbours 1 Nb at 1.89 Å, 1 Gd at 2.28 Å, 2 Ba at 2.76–3.03 Å
O ×4 at 0.7395 0.2794 0.7593; neighbours 1 Sn at 2.17 Å, 1 Nb at 2.18 Å, 1 Gd at 2.22 Å, 2 Ba at 2.89–3.14 Å
O ×4 at 0.2337 0.2415 0.7284; neighbours 1 Nb at 1.87 Å, 1 Gd at 2.36 Å, 2 Ba at 2.97–3.07 Å
Volume 154.3 Å³ per formula unit, formation energy -680 kcal/mol

### BaSrGdNbO6
Space group P-1 (No. 2), 20 atoms in the conventional cell
Cell: a = 5.921 Å, b = 5.924 Å, c = 8.363 Å, α = 89.72 °, β = 89.78 °, γ = 89.62 °
Ba ×2 at 0.4953 0.4842 0.2499; neighbours 12 O at 2.70–3.51 Å
Sr ×2 at 0.0023 0.9764 0.2509; neighbours 12 O at 2.55–3.38 Å
Gd ×1 at 0.0000 0.5000 0.0000; neighbours 6 O at 2.26–2.28 Å
Gd ×1 at 0.5000 0.0000 0.5000; neighbours 6 O at 2.26–2.28 Å
Nb ×1 at 0.5000 0.0000 0.0000; neighbours 6 O at 1.99 Å
Nb ×1 at 0.0000 0.5000 0.5000; neighbours 6 O at 1.98–2.00 Å
O ×2 at 0.7628 0.7971 0.9537; neighbours 1 Nb at 2.00 Å, 1 Gd at 2.28 Å, 2 Sr at 2.58–3.06 Å, 2 Ba at 2.84–3.47 Å
O ×2 at 0.7365 0.2963 0.5184; neighbours 1 Nb at 1.98 Å, 1 Gd at 2.26 Å, 2 Ba at 2.70–2.88 Å, 2 Sr at 2.95–3.32 Å
O ×2 at 0.7061 0.2615 0.9776; neighbours 1 Nb at 1.99 Å, 1 Gd at 2.26 Å, 2 Ba at 2.70–2.91 Å, 2 Sr at 2.93–3.33 Å
O ×2 at 0.8027 0.7685 0.5447; neighbours 1 Nb at 2.00 Å, 1 Gd at 2.28 Å, 2 Sr at 2.57–2.99 Å, 2 Ba at 2.88–3.51 Å
O ×2 at 0.5718 0.9844 0.2330; neighbours 1 Nb at 2.00 Å, 1 Gd at 2.27 Å, 2 Sr at 2.55–3.38 Å, 2 Ba at 3.00 Å
O ×2 at 0.9462 0.5419 0.2668; neighbours 1 Nb at 1.99 Å, 1 Gd at 2.27 Å, 2 Sr at 2.60–3.37 Å, 2 Ba at 2.70–3.27 Å
Volume 146.7 Å³ per formula unit, formation energy -779 kcal/mol

### BaGd2O4
Space group Pnma (No. 62), 28 atoms in the conventional cell
Cell: a = 10.417 Å, b = 3.501 Å, c = 12.205 Å
Ba ×4 at 0.2519 0.7500 0.8516; neighbours 8 O at 2.72–2.95 Å
Gd ×4 at 0.5770 0.2500 0.3889; neighbours 6 O at 2.28–2.37 Å
Gd ×4 at 0.9230 0.7500 0.3895; neighbours 6 O at 2.27–2.39 Å
O ×4 at 0.5704 0.2500 0.5756; neighbours 3 Gd at 2.28–2.37 Å, 2 Ba at 2.73 Å
O ×4 at 0.4840 0.2500 0.2172; neighbours 3 Gd at 2.27–2.31 Å, 2 Ba at 2.88–2.95 Å
O ×4 at 0.8807 0.2500 0.5175; neighbours 3 Gd at 2.34–2.39 Å, 2 Ba at 2.72 Å
O ×4 at 0.7111 0.7500 0.3348; neighbours 3 Gd at 2.31–2.33 Å, 2 Ba at 2.90 Å
Volume 111.3 Å³ per formula unit, formation energy -577 kcal/mol